# A2XF6 (I4/mmm), formation energy in kJ/mol (computed, ±3 kJ/mol per atom)

| A \ X | Cr | Co | Cu |
| --- | --- | --- | --- |
| K | -2501 | -2089 |  |
| Rb | -2512 | -2094 | -1758 |
| Cs | -2530 |  | -1770 |